Crystal structures of IrCd3 (computed, from a machine-learned potential, ±0.6 kcal/mol)

a) I4/mmm, 70.5 Å³ per formula unit, energy above the lowest 0.0 kcal/mol
   Cd: 8 Cd at 2.87–2.95 Å, 4 Ir at 2.95 Å
   Cd: 4 Ir at 2.87 Å, 8 Cd at 2.95 Å
   Ir: 12 Cd at 2.87–2.95 Å

b) Pm-3m, 70.4 Å³ per formula unit, energy above the lowest 0.6 kcal/mol
   Cd: 8 Cd at 2.92 Å, 4 Ir at 2.92 Å
   Ir: 12 Cd at 2.92 Å